## Crystal structures (computed, machine-learned potential, ±0.03 eV per atom)

### LiMnP3O9
Space group P-1 (No. 2), 56 atoms in the conventional cell
Cell: a = 9.316 Å, b = 9.365 Å, c = 9.724 Å, α = 109.13 °, β = 104.29 °, γ = 109.41 °
Li ×2; neighbours 5 O at 1.87–2.30 Å
Li ×2; neighbours 4 O at 1.87–2.01 Å
Mn ×2; neighbours 5 O at 1.99–2.17 Å
Mn ×2; neighbours 6 O at 2.05–2.65 Å
P ×2; neighbours 4 O at 1.47–1.61 Å
P ×2; neighbours 4 O at 1.45–1.60 Å
P ×2; neighbours 4 O at 1.47–1.59 Å
P ×2; neighbours 4 O at 1.45–1.59 Å
P ×2; neighbours 4 O at 1.45–1.58 Å
P ×2; neighbours 4 O at 1.48–1.61 Å
O ×2; neighbours 1 P at 1.45 Å, 1 Li at 1.87 Å
O ×2; neighbours 2 P at 1.58–1.61 Å
O ×2; neighbours 2 P at 1.58 Å
O ×2; neighbours 2 P at 1.59 Å
O ×2; neighbours 2 P at 1.58 Å
O ×2; neighbours 1 P at 1.45 Å, 1 Li at 1.92 Å
O ×2; neighbours 1 P at 1.47 Å, 2 Li at 2.01 Å
O ×2; neighbours 1 P at 1.47 Å, 2 Li at 1.87–1.97 Å
O ×2; neighbours 2 P at 1.59 Å
O ×2; neighbours 2 P at 1.58–1.61 Å
O ×2; neighbours 1 P at 1.52 Å, 2 Mn at 2.09–2.30 Å
O ×2; neighbours 1 P at 1.49 Å, 1 Mn at 2.05 Å
O ×2; neighbours 1 P at 1.45 Å, 1 Li at 1.96 Å
O ×2; neighbours 1 P at 1.54 Å, 3 Mn at 2.14–2.65 Å
O ×2; neighbours 1 P at 1.49 Å, 1 Mn at 2.16 Å, 1 Li at 2.30 Å
O ×2; neighbours 1 P at 1.53 Å, 2 Mn at 2.16–2.23 Å
O ×2; neighbours 1 P at 1.48 Å, 1 Mn at 2.08 Å
O ×2; neighbours 1 P at 1.50 Å, 1 Mn at 1.99 Å, 1 Li at 2.21 Å
Volume 173.3 Å³ per formula unit, formation energy -34.61 eV per formula unit

### Li5Mn5P6O24
Space group P1 (No. 1), 40 atoms in the conventional cell
Cell: a = 8.172 Å, b = 8.234 Å, c = 8.556 Å, α = 94.89 °, β = 114.97 °, γ = 117.98 °
Li ×1; neighbours 5 O at 1.95–2.38 Å
Li ×1; neighbours 5 O at 2.00–2.21 Å
Li ×1; neighbours 5 O at 1.94–2.39 Å
Li ×1; neighbours 3 O at 1.93–2.03 Å
Li ×1; neighbours 4 O at 1.91–2.12 Å
Mn ×1; neighbours 6 O at 2.09–2.67 Å
Mn ×1; neighbours 6 O at 1.84–2.26 Å
Mn ×1; neighbours 6 O at 2.08–2.54 Å
Mn ×1; neighbours 6 O at 1.91–2.58 Å
Mn ×1; neighbours 6 O at 1.85–2.55 Å
P ×1; neighbours 4 O at 1.51–1.55 Å
P ×1; neighbours 4 O at 1.52–1.56 Å
P ×1; neighbours 4 O at 1.51–1.57 Å
P ×1; neighbours 4 O at 1.51–1.57 Å
P ×1; neighbours 4 O at 1.50–1.59 Å
P ×1; neighbours 4 O at 1.52–1.54 Å
O ×1; neighbours 1 P at 1.52 Å, 1 Mn at 2.06 Å, 1 Li at 2.17 Å
O ×1; neighbours 1 P at 1.51 Å, 1 Mn at 1.85 Å
O ×1; neighbours 1 P at 1.54 Å, 1 Mn at 1.86 Å
O ×1; neighbours 1 P at 1.55 Å, 1 Li at 2.00 Å, 2 Mn at 2.09–2.58 Å
O ×1; neighbours 1 P at 1.51 Å, 2 Li at 1.94 Å
O ×1; neighbours 1 P at 1.54 Å, 2 Mn at 2.08–2.26 Å
O ×1; neighbours 1 P at 1.56 Å, 2 Mn at 1.92–2.21 Å
O ×1; neighbours 1 P at 1.54 Å, 1 Mn at 1.85 Å
O ×1; neighbours 1 P at 1.51 Å, 1 Mn at 2.06 Å
O ×1; neighbours 1 P at 1.57 Å, 2 Mn at 2.00–2.17 Å, 1 Li at 2.11 Å
O ×1; neighbours 1 P at 1.54 Å, 3 Li at 1.97–2.39 Å, 1 Mn at 2.21 Å
O ×1; neighbours 1 P at 1.53 Å, 1 Mn at 1.92 Å
O ×1; neighbours 1 P at 1.52 Å, 3 Li at 1.94–2.21 Å
O ×1; neighbours 1 P at 1.55 Å, 2 Mn at 1.91–2.67 Å
O ×1; neighbours 1 P at 1.57 Å, 2 Mn at 2.02–2.25 Å, 1 Li at 2.08 Å
O ×1; neighbours 1 P at 1.52 Å, 2 Li at 1.91–2.05 Å, 1 Mn at 2.54 Å
O ×1; neighbours 1 P at 1.59 Å, 2 Mn at 1.96–2.23 Å, 1 Li at 2.12 Å
O ×1; neighbours 1 P at 1.53 Å, 2 Li at 1.93–2.26 Å, 1 Mn at 2.25 Å
O ×1; neighbours 1 P at 1.54 Å, 1 Li at 2.03 Å, 2 Mn at 2.18–2.55 Å
O ×1; neighbours 1 P at 1.54 Å, 1 Mn at 1.91 Å, 1 Li at 2.03 Å
O ×1; neighbours 1 P at 1.52 Å, 1 Li at 1.95 Å, 1 Mn at 2.11 Å
O ×1; neighbours 1 P at 1.53 Å, 1 Mn at 1.95 Å, 1 Li at 2.01 Å
O ×1; neighbours 1 P at 1.52 Å, 1 Mn at 1.84 Å
O ×1; neighbours 1 P at 1.50 Å, 1 Li at 2.04 Å, 1 Mn at 2.14 Å
Volume 431.1 Å³ per formula unit, formation energy -98.25 eV per formula unit

### LiMnPO4
Space group Pca2_1 (No. 29), 56 atoms in the conventional cell
Cell: a = 10.046 Å, b = 5.074 Å, c = 13.583 Å
Li ×4; neighbours 4 O at 1.94–1.98 Å
Li ×4; neighbours 4 O at 1.94–1.99 Å
Mn ×4; neighbours 4 O at 2.05–2.07 Å
Mn ×4; neighbours 4 O at 2.05 Å
P ×4; neighbours 4 O at 1.53 Å
P ×4; neighbours 4 O at 1.54 Å
O ×4; neighbours 1 P at 1.54 Å, 1 Li at 1.97 Å, 1 Mn at 2.05 Å
O ×4; neighbours 1 P at 1.54 Å, 1 Li at 1.96 Å, 1 Mn at 2.06 Å
O ×4; neighbours 1 P at 1.54 Å, 1 Li at 1.99 Å, 1 Mn at 2.05 Å
O ×4; neighbours 1 P at 1.54 Å, 1 Li at 1.98 Å, 1 Mn at 2.05 Å
O ×4; neighbours 1 P at 1.53 Å, 1 Li at 1.95 Å, 1 Mn at 2.06 Å
O ×4; neighbours 1 P at 1.54 Å, 1 Li at 1.94 Å, 1 Mn at 2.05 Å
O ×4; neighbours 1 P at 1.54 Å, 1 Li at 1.94 Å, 1 Mn at 2.07 Å
O ×4; neighbours 1 P at 1.54 Å, 1 Li at 1.97 Å, 1 Mn at 2.06 Å
Volume 86.5 Å³ per formula unit, formation energy -17.90 eV per formula unit

### Li3MnP2O8
Space group P1 (No. 1), 56 atoms in the conventional cell
Cell: a = 7.865 Å, b = 8.261 Å, c = 10.207 Å, α = 90.54 °, β = 90.33 °, γ = 105.40 °
Li ×1; neighbours 4 O at 1.94–2.06 Å
Li ×1; neighbours 4 O at 1.93–2.08 Å
Li ×1; neighbours 4 O at 1.85–1.96 Å
Li ×1; neighbours 4 O at 1.89–2.02 Å
Li ×1; neighbours 3 O at 1.89–1.93 Å
Li ×1; neighbours 4 O at 1.87–2.01 Å
Li ×1; neighbours 4 O at 1.97–2.03 Å
Li ×1; neighbours 4 O at 1.89–2.08 Å
Li ×1; neighbours 4 O at 1.87–2.07 Å
Li ×1; neighbours 4 O at 1.86–2.03 Å
Li ×1; neighbours 4 O at 1.81–2.01 Å
Li ×1; neighbours 3 O at 1.84–1.86 Å
Mn ×1; neighbours 5 O at 1.90–2.01 Å
Mn ×1; neighbours 5 O at 1.83–2.03 Å
Mn ×1; neighbours 5 O at 1.87–2.04 Å
Mn ×1; neighbours 5 O at 1.90–1.98 Å
P ×1; neighbours 4 O at 1.49–1.59 Å
P ×1; neighbours 4 O at 1.51–1.56 Å
P ×1; neighbours 4 O at 1.50–1.59 Å
P ×1; neighbours 4 O at 1.49–1.57 Å
P ×1; neighbours 4 O at 1.49–1.57 Å
P ×1; neighbours 4 O at 1.51–1.57 Å
P ×1; neighbours 4 O at 1.49–1.60 Å
P ×1; neighbours 4 O at 1.49–1.58 Å
O ×1; neighbours 1 P at 1.59 Å, 1 Mn at 1.97 Å, 2 Li at 2.06–2.08 Å
O ×1; neighbours 1 P at 1.56 Å, 1 Mn at 1.90 Å
O ×1; neighbours 1 P at 1.51 Å, 2 Li at 1.85–1.89 Å
O ×1; neighbours 1 P at 1.56 Å, 1 Mn at 1.90 Å
O ×1; neighbours 1 P at 1.52 Å, 1 Mn at 1.98 Å, 1 Li at 2.01 Å
O ×1; neighbours 1 P at 1.54 Å, 3 Li at 1.89–2.02 Å
O ×1; neighbours 1 P at 1.51 Å, 2 Li at 1.87–1.95 Å
O ×1; neighbours 1 P at 1.54 Å, 1 Mn at 1.94 Å, 1 Li at 2.04 Å
O ×1; neighbours 1 P at 1.59 Å, 1 Mn at 1.87 Å, 1 Li at 1.96 Å
O ×1; neighbours 1 P at 1.57 Å, 2 Li at 1.95–2.00 Å, 1 Mn at 1.97 Å
O ×1; neighbours 1 P at 1.49 Å, 2 Li at 1.95 Å
O ×1; neighbours 1 P at 1.55 Å, 1 Li at 1.99 Å, 1 Mn at 2.01 Å
O ×1; neighbours 1 P at 1.56 Å, 1 Mn at 1.93 Å, 1 Li at 1.94 Å
O ×1; neighbours 1 P at 1.51 Å, 2 Li at 1.89–1.93 Å
O ×1; neighbours 1 P at 1.56 Å, 1 Mn at 1.94 Å, 1 Li at 1.97 Å
O ×1; neighbours 1 P at 1.57 Å, 1 Li at 1.96 Å, 1 Mn at 1.97 Å
O ×1; neighbours 1 P at 1.50 Å, 2 Li at 1.86–1.89 Å
O ×1; neighbours 1 P at 1.55 Å, 1 Li at 2.00 Å, 1 Mn at 2.04 Å
O ×1; neighbours 1 P at 1.49 Å, 2 Li at 1.87–1.93 Å
O ×1; neighbours 1 P at 1.57 Å, 1 Mn at 1.92 Å, 1 Li at 2.07 Å
O ×1; neighbours 1 P at 1.52 Å, 1 Li at 1.98 Å, 1 Mn at 1.99 Å
O ×1; neighbours 1 P at 1.53 Å, 3 Li at 1.85–2.03 Å
O ×1; neighbours 1 P at 1.49 Å, 1 Li at 1.81 Å
O ×1; neighbours 1 P at 1.53 Å, 1 Mn at 1.98 Å, 1 Li at 2.03 Å
O ×1; neighbours 1 P at 1.60 Å, 1 Mn at 1.83 Å, 1 Li at 1.99 Å
O ×1; neighbours 1 P at 1.58 Å, 1 Mn at 1.93 Å, 2 Li at 1.96–2.01 Å
O ×1; neighbours 1 P at 1.49 Å, 2 Li at 1.94–1.96 Å
O ×1; neighbours 1 P at 1.56 Å, 1 Li at 1.94 Å, 1 Mn at 1.97 Å
O ×1; neighbours 1 P at 1.57 Å, 1 Mn at 1.95 Å, 1 Li at 2.08 Å
O ×1; neighbours 1 P at 1.51 Å, 2 Li at 1.84–1.87 Å
O ×1; neighbours 1 P at 1.49 Å, 2 Li at 1.86–1.97 Å
O ×1; neighbours 1 P at 1.55 Å, 1 Li at 1.95 Å, 1 Mn at 2.03 Å
Volume 159.8 Å³ per formula unit, formation energy -35.06 eV per formula unit